## Relaxed crystal structure (calculated, from a machine-learned potential, ±0.03 eV/atom)

### Rb2PdF6
Space group Fm-3m (No. 225), 36 atoms in the conventional cell
Cell: a = 8.449 Å
Rb ×8 at 0.2500 0.7500 0.2500; neighbours 12 F at 2.99 Å
Pd ×4 at 0.5000 0.0000 0.0000; neighbours 6 F at 1.90 Å
F ×24 at 0.5000 0.7754 0.0000; neighbours 1 Pd at 1.90 Å, 4 Rb at 2.99 Å
Volume 150.8 Å³ per formula unit, formation energy -2.216 eV/atom
Same arrangement of atoms: Cs2PtF6, Cs2GeCl6, Cs2TiI6, Rb2TcCl6